Lowest-energy products of mixtures of solids, 0 K (calculated)

ReCl4 + MnCl2: no products of lower energy found
OsS2 + Bi2S3: no products of lower energy found
WBr6 + BiBr3: no products of lower energy found
IrI3 + TiI4: no products of lower energy found
3 SnF4 + 4 Tb → 3 Sn + 4 TbF3   -3056 ± 40 kJ/mol
2 BaS + HgS → Ba2HgS3   -27 ± 13 kJ/mol
5 RuF4 + 4 Ta → 5 Ru + 4 TaF5   -3724 ± 60 kJ/mol
Cs2S + BeS: no products of lower energy found

* * *

ReNCl4 polymorphs (±0.9 kcal/mol)

A) P2_1/m, 148.7 Å³ per formula unit, relative energy 92.0 kcal/mol; a = 8.527 Å, b = 11.059 Å, c = 9.517 Å, β = 96.0 °
   Re: 4 to 5 Cl at 2.21–2.39 Å, 2 Re at 2.50–2.60 Å
   N: 0 to 1 Cl at 1.61 Å
   Cl: 0 to 2 Re at 2.21–2.39 Å, 0 to 1 N at 1.61 Å
B) I4, 135.5 Å³ per formula unit, relative energy 0.0 kcal/mol; a = 8.172 Å, c = 4.058 Å
   Re: 2 N at 1.67–2.39 Å, 4 Cl at 2.28 Å
   N: 2 Re at 1.67–2.39 Å
   Cl: 1 Re at 2.28 Å

* * *

Lowest-energy products of mixtures of solids, 0 K

ReCl4 + GaCl3: no products of lower energy found

PdS + Li2S: no products of lower energy found

Ce2O3 + Cr: no products of lower energy found

TmI3 + CrI3: no products of lower energy found

Y2O3 + Eu2O3: no products of lower energy found

SiCl4 + GdCl3: no products of lower energy found

8 YbBr3 + 3 Nb ⟶ Nb3Br8 + 8 YbBr2
Formation energies (kJ/mol): YbBr3 -751.25; Nb 0.00; Nb3Br8 -1151.58; YbBr2 -647.52.
ΔE = 1×(-1151.58) + 8×(-647.52) − 8×(-751.25) − 3×(0.00) ≈ -322 ± 70 kJ/mol

NiCl2 + Tc: no products of lower energy found